# Crystal structure (computed, ±0.03 eV/atom)

### Zn2Sb3O8
Space group P1 (No. 1), 26 atoms in the conventional cell
Cell: a = 6.159 Å, b = 6.261 Å, c = 10.543 Å, α = 94.82 °, β = 97.31 °, γ = 112.19 °
Zn ×1 at 0.0748 0.4428 0.9859
Zn ×1 at 0.6964 0.4313 0.4291
Zn ×1 at 0.3545 0.5914 0.5812
Zn ×1 at 0.6065 0.4679 0.1640
Sb ×1 at 0.9039 0.1108 0.7148
Sb ×1 at 0.6317 0.9180 0.3653
Sb ×1 at 0.8740 0.6128 0.7335
Sb ×1 at 0.1187 0.3995 0.2612
Sb ×1 at 0.1979 0.9525 0.1938
Sb ×1 at 0.3680 0.0357 0.8878
O ×1 at 0.7119 0.8222 0.7863
O ×1 at 0.9094 0.2827 0.3851
O ×1 at 0.7895 0.7078 0.3427
O ×1 at 0.1598 0.2221 0.8698
O ×1 at 0.1030 0.7301 0.9000
O ×1 at 0.3610 0.2567 0.3175
O ×1 at 0.9054 0.4801 0.1349
O ×1 at 0.6087 0.4735 0.5932
O ×1 at 0.6680 0.9884 0.5586
O ×1 at 0.4187 0.1200 0.0762
O ×1 at 0.0756 0.9024 0.6683
O ×1 at 0.9700 0.0920 0.1498
O ×1 at 0.7751 0.3169 0.8121
O ×1 at 0.3379 0.5486 0.1403
O ×1 at 0.0677 0.4402 0.6582
O ×1 at 0.3119 0.6535 0.4034
Volume 184.8 Å³ per formula unit, formation energy -1.501 eV/atom


# Crystal structures (±3 kJ/mol per atom)

### ZnSb2O4
Space group P2_1/c (No. 14), 28 atoms in the conventional cell
Cell: a = 4.627 Å, b = 7.886 Å, c = 11.781 Å, β = 99.46 °
Zn ×4 at 0.4622 0.8921 0.7301; neighbours 3 O at 1.91–1.94 Å
Sb ×4 at 0.0888 0.6492 0.9157; neighbours 5 O at 1.97–2.44 Å
Sb ×4 at 0.0117 0.3984 0.3599; neighbours 3 O at 1.92–1.99 Å
O ×4 at 0.7093 0.4206 0.6338; neighbours 1 Zn at 1.91 Å, 2 Sb at 1.92–2.44 Å
O ×4 at 0.8433 0.6931 0.4872; neighbours 2 Sb at 1.95 Å
O ×4 at 0.2126 0.9548 0.5875; neighbours 1 Zn at 1.94 Å, 2 Sb at 2.07–2.17 Å
O ×4 at 0.7775 0.7672 0.2459; neighbours 1 Zn at 1.91 Å, 2 Sb at 1.99–2.36 Å
Volume 106.0 Å³ per formula unit, formation energy -927 kJ/mol

### ZnSb2O4
Space group P2_1/c (No. 14), 28 atoms in the conventional cell
Cell: a = 4.116 Å, b = 11.797 Å, c = 9.648 Å, β = 110.96 °
Zn ×4 at 0.7981 0.6538 0.8120; neighbours 4 O at 1.90–2.06 Å
Sb ×4 at 0.6525 0.8940 0.6180; neighbours 4 O at 1.94–2.32 Å
Sb ×4 at 0.3735 0.6424 0.4521; neighbours 3 O at 1.92–2.00 Å
O ×4 at 0.8056 0.8458 0.1159; neighbours 1 Zn at 1.90 Å, 1 Sb at 1.92 Å
O ×4 at 0.7485 0.3038 0.0241; neighbours 2 Sb at 2.00–2.03 Å, 1 Zn at 2.03 Å
O ×4 at 0.6317 0.9723 0.3939; neighbours 1 Zn at 1.92 Å, 2 Sb at 1.94–2.32 Å
O ×4 at 0.4314 0.1898 0.1993; neighbours 2 Sb at 1.98–2.15 Å, 1 Zn at 2.06 Å
Volume 109.4 Å³ per formula unit, formation energy -985 kJ/mol